Mixtures of solids and their lowest-energy products at 0 K (calculated, machine-learned potential)

AlI3 + Ir: no products of lower energy found
AsF3 + Cr → As + CrF3   -67 ± 2 kcal/mol

AlI3 + Pr → Al + PrI3   -3.03 ± 0.1 eV
5 Gd2S3 + 8 PuS2 → Gd10S19 + 4 Pu2S3   -1.24 ± 0.9 eV